Crystal structures (calculated, from a machine-learned potential, ±0.05 eV/atom)

### C3N4
Space group P3_1 (No. 144), 21 atoms in the conventional cell
Cell: a = 4.686 Å, c = 9.707 Å
C ×3 at 0.5010 0.3107 0.3219; neighbours 3 N at 1.31–1.43 Å
C ×3 at 0.9725 0.7830 0.3329; neighbours 3 N at 1.33–1.44 Å
C ×3 at 0.5019 0.7843 0.3450; neighbours 3 N at 1.31–1.43 Å
N ×3 at 0.5316 0.3527 0.6263; neighbours 2 C at 1.33 Å
N ×3 at 0.0533 0.8761 0.7060; neighbours 2 C at 1.33 Å
N ×3 at 0.5367 0.8687 0.6670; neighbours 2 C at 1.31 Å
N ×3 at 0.3270 0.9603 0.3342; neighbours 3 C at 1.43 Å
Volume 61.5 Å³ per formula unit, formation energy 0.426 eV/atom

### Na2SrMnV2O8
Space group P2_1/c (No. 14), 56 atoms in the conventional cell
Cell: a = 13.730 Å, b = 5.525 Å, c = 9.616 Å, β = 90.05 °
Na ×4 at 0.0834 0.5290 0.3184; neighbours 8 O at 2.27–3.04 Å
Na ×4 at 0.4151 0.4751 0.6486; neighbours 8 O at 2.27–2.99 Å
Sr ×4 at 0.2494 0.4337 0.9591; neighbours 10 O at 2.51–3.16 Å
Mn ×2 at 0.5000 0.5000 0.0000; neighbours 6 O at 2.09–2.22 Å
Mn ×2 at 0.0000 0.5000 0.0000; neighbours 6 O at 2.12–2.16 Å
V ×4 at 0.3628 0.5380 0.3165; neighbours 4 O at 1.68–1.73 Å
V ×4 at 0.1367 0.5216 0.6476; neighbours 4 O at 1.68–1.73 Å
O ×4 at 0.3800 0.5004 0.1398; neighbours 1 V at 1.73 Å, 1 Mn at 2.13 Å, 1 Sr at 2.52 Å, 2 Na at 2.67–2.94 Å
O ×4 at 0.4266 0.3216 0.4086; neighbours 1 V at 1.73 Å, 1 Mn at 2.22 Å, 3 Na at 2.46–2.99 Å, 1 Sr at 2.85 Å
O ×4 at 0.1251 0.8124 0.5832; neighbours 1 V at 1.73 Å, 1 Mn at 2.16 Å, 2 Na at 2.49–3.04 Å, 1 Sr at 2.51 Å
O ×4 at 0.0851 0.3152 0.5357; neighbours 1 V at 1.72 Å, 1 Mn at 2.12 Å, 2 Na at 2.40–2.84 Å, 1 Sr at 2.74 Å
O ×4 at 0.0741 0.5148 0.8027; neighbours 1 V at 1.72 Å, 1 Mn at 2.15 Å, 3 Na at 2.47–3.01 Å, 1 Sr at 2.87 Å
O ×4 at 0.4070 0.8169 0.3635; neighbours 1 V at 1.72 Å, 1 Mn at 2.09 Å, 2 Na at 2.37–2.93 Å, 1 Sr at 2.73 Å
O ×4 at 0.2454 0.5188 0.3637; neighbours 1 V at 1.68 Å, 1 Na at 2.27 Å, 2 Sr at 2.66–3.16 Å
O ×4 at 0.2521 0.4388 0.6825; neighbours 1 V at 1.68 Å, 1 Na at 2.27 Å, 2 Sr at 2.66–2.98 Å
Volume 182.4 Å³ per formula unit, formation energy -2.586 eV/atom

### MgY4Rh
Space group F-43m (No. 216), 96 atoms in the conventional cell
Cell: a = 13.712 Å
Y ×16 at 0.3466 0.8466 0.3466; neighbours 3 Rh at 2.82 Å, 3 Mg at 3.50 Å, 9 Y at 3.52–3.75 Å
Y ×24 at 0.6876 0.0000 0.0000; neighbours 2 Rh at 2.82 Å, 2 Mg at 3.55 Å, 10 Y at 3.64–3.69 Å
Y ×24 at 0.5641 0.7500 0.2500; neighbours 2 Mg at 3.32 Å, 2 Rh at 3.52 Å, 10 Y at 3.52–3.64 Å
Mg ×16 at 0.5793 0.0793 0.5793; neighbours 3 Mg at 3.07 Å, 9 Y at 3.32–3.55 Å
Rh ×16 at 0.6419 0.1419 0.1419; neighbours 9 Y at 2.82–3.52 Å
Volume 161.1 Å³ per formula unit, formation energy -0.379 eV/atom

### Na24Mg10Ta2Si9S9O72
Space group P1 (No. 1), 126 atoms in the conventional cell
Cell: a = 8.902 Å, b = 8.921 Å, c = 21.805 Å, α = 88.55 °, β = 89.74 °, γ = 60.47 °
Na: neighbours 5 to 8 O at 2.19–3.05 Å
Mg: neighbours 4 to 6 O at 1.89–2.51 Å
Ta: neighbours 6 O at 1.81–2.34 Å
Si: neighbours 4 O at 1.58–1.74 Å
S: neighbours 4 O at 1.45–1.51 Å
O: neighbours 0 to 1 Si at 1.58–1.74 Å, 0 to 1 Mg at 1.89–2.51 Å, 1 to 4 Na at 2.19–3.05 Å, 0 to 1 S at 1.45–1.51 Å, 0 to 1 Ta at 1.81–2.34 Å
Volume 1506.2 Å³ per formula unit, formation energy -2.491 eV/atom

### Li5MnO3F2
Space group C2/m (No. 12), 22 atoms in the conventional cell
Cell: a = 9.366 Å, b = 3.862 Å, c = 5.859 Å, β = 108.25 °
Li ×2 at 0.5000 0.5000 0.5000; neighbours 2 O at 1.93 Å, 2 F at 2.11 Å
Li ×4 at 0.1735 0.5000 0.8781; neighbours 4 O at 1.97–2.06 Å, 1 F at 2.22 Å
Li ×4 at 0.2047 0.5000 0.3146; neighbours 2 O at 1.88–2.20 Å, 3 F at 1.91–1.97 Å
Mn ×2 at 0.5000 0.5000 0.0000; neighbours 4 O at 1.90–1.93 Å, 2 F at 2.22 Å
O ×2 at 0.5000 0.0000 0.0000; neighbours 2 Mn at 1.93 Å, 4 Li at 1.97–2.20 Å
O ×4 at 0.1389 0.0000 0.8227; neighbours 5 Li at 1.88–2.06 Å, 1 Mn at 1.90 Å
F ×4 at 0.1792 0.0000 0.3537; neighbours 5 Li at 1.91–2.22 Å, 1 Mn at 2.22 Å
Volume 100.6 Å³ per formula unit, formation energy -2.458 eV/atom

### TiS2
Space group I4/mmm (No. 139), 6 atoms in the conventional cell
Cell: a = 3.153 Å, c = 9.130 Å
Ti ×2 at 0.5000 0.5000 0.0000; neighbours 10 S at 2.58–3.27 Å
S ×4 at 0.5000 0.5000 0.3586; neighbours 5 Ti at 2.58–3.27 Å
Volume 45.4 Å³ per formula unit, formation energy -0.949 eV/atom